Reactions of solids, 0 K (calculated, from a machine-learned potential)

RbCl + CsBr = RbBr + CsCl   1 ± 0.7 kcal/mol
3 Ag2O + Ca3N2 = 2 Ag3N + 3 CaO   -181 ± 11 kcal/mol
3 K2S + Sc2Se3 = 3 K2Se + Sc2S3   -34 ± 10 kcal/mol
3 MgO + 2 ScBr3 = 3 MgBr2 + Sc2O3   -54 ± 5 kcal/mol
2 LiI + Cs2O = Li2O + 2 CsI   -99 ± 3 kcal/mol
2 AlCl3 + Nd2O3 = Al2O3 + 2 NdCl3   -127 ± 5 kcal/mol


RbZ2Cl7 in Pnma (No. 62): Z = Sm, Gd, Tb, Dy, Ho and Er (±3 kJ/mol per atom)

compound  a (Å)   b (Å)  c (Å)   volume per formula unit (Å³)  Z–Cl distance (Å)  energy of formation (kJ/mol)
RbSm2Cl7  12.618  7.018  12.866  284.8                         2.72               -2505
RbGd2Cl7  12.632  6.958  12.732  279.8                         2.70               -2499
RbTb2Cl7  12.640  6.937  12.661  277.5                         2.69               -2504
RbDy2Cl7  12.635  6.918  12.627  276.0                         2.68               -2515
RbHo2Cl7  12.640  6.891  12.586  274.1                         2.66               -2517
RbEr2Cl7  12.647  6.868  12.537  272.3                         2.65               -2520


Reactions of solids, 0 K

3 RbCl + YBr3 → 3 RbBr + YCl3   -10 ± 1.7 kcal/mol
2 AlF3 + Lu2O3 → Al2O3 + 2 LuF3   -25 ± 5 kcal/mol


Rb2NaQCl6 in Fm-3m (No. 225): Q = As, Sb and Bi (±0.7 kcal/mol per atom)

compound,a (Å),formation energy from the elements (kcal/mol)
Rb2NaAsCl6,10.266,-380
Rb2NaSbCl6,10.556,-399
Rb2NaBiCl6,10.658,-404


Rb2CuMCl6 in Fm-3m (No. 225): M = La, Ce, Nd, Dy, Er and Lu (±0.03 eV per atom)

| compound | a (Å) | volume per formula unit (Å³) | M–Cl distance (Å) | formation energy from the elements (eV per formula unit) |
| --- | --- | --- | --- | --- |
| Rb2CuLaCl6 | 10.524 | 291.4 | 2.74 | -21.02 |
| Rb2CuCeCl6 | 10.467 | 286.6 | 2.71 | -21.05 |
| Rb2CuNdCl6 | 10.396 | 280.9 | 2.68 | -21.02 |
| Rb2CuDyCl6 | 10.259 | 269.9 | 2.61 | -21.29 |
| Rb2CuErCl6 | 10.223 | 267.1 | 2.59 | -21.37 |
| Rb2CuLuCl6 | 10.168 | 262.8 | 2.56 | -21.23 |


Average Li voltages between lowest structures, 0 K (±0.14 V)

| composition without Li | step | Li per unit of it | voltage against Li metal (V) |
| --- | --- | --- | --- |
| Rb2SbCl6 | Rb2SbCl6 to Rb2LiSbCl6 | 0 to 1 | 3.58 |
| Rb2VCl6 | Rb2VCl6 to Rb2LiVCl6 | 0 to 1 | 3.87 |